Relaxed crystal structures (calculated, machine-learned potential, ±0.05 eV/atom)

### TiNi15Al4
Space group P4/mmm (No. 123), 20 atoms in the conventional cell
Cell: a = 3.559 Å, c = 17.705 Å
Ti ×1 at 0.0000 0.0000 0.0000
Al ×2 at 0.0000 0.0000 0.2023
Al ×2 at 0.0000 0.0000 0.4004
Ni ×1 at 0.5000 0.5000 0.0000
Ni ×2 at 0.5000 0.5000 0.2013
Ni ×2 at 0.5000 0.5000 0.4005
Ni ×4 at 0.5000 0.0000 0.1019
Ni ×4 at 0.5000 0.0000 0.3010
Ni ×2 at 0.5000 0.0000 0.5000
Volume 224.3 Å³ per formula unit, formation energy -0.438 eV/atom

### Cu7Se2Cl6O8
Space group P2_1/c (No. 14), 92 atoms in the conventional cell
Cell: a = 10.861 Å, b = 14.419 Å, c = 10.434 Å, β = 113.41 °
Cu ×4 at 0.2569 0.3765 0.4829
Cu ×4 at 0.0000 0.2877 0.4806
Cu ×4 at 0.1335 0.1716 0.3171
Cu ×4 at 0.3015 0.1982 0.6265
Cu ×4 at 0.6530 0.4372 0.3178
Cu ×2 at 0.5000 0.5000 0.5000
Cu ×4 at 0.7885 0.4392 0.6462
Cu ×2 at 0.5000 0.5000 0.0000
Se ×4 at 0.9986 0.3760 0.1951
Se ×4 at 0.4675 0.6316 0.2334
Cl ×4 at 0.7844 0.3207 0.4815
Cl ×4 at 0.9136 0.1216 0.3494
Cl ×4 at 0.6136 0.3668 0.1118
Cl ×4 at 0.4336 0.1573 0.8417
Cl ×4 at 0.2516 0.0660 0.5006
Cl ×4 at 0.1118 0.4316 0.6492
O ×4 at 0.6691 0.5011 0.4819
O ×4 at 0.1705 0.2582 0.4660
O ×4 at 0.9263 0.3447 0.3009
O ×4 at 0.0686 0.2715 0.1689
O ×4 at 0.1437 0.4283 0.3039
O ×4 at 0.4052 0.5815 0.3394
O ×4 at 0.5408 0.5378 0.1891
O ×4 at 0.6105 0.6801 0.3511
Volume 374.8 Å³ per formula unit, formation energy -0.845 eV/atom

### SmH3
Space group P-3c1 (No. 165), 24 atoms in the conventional cell
Cell: a = 6.472 Å, c = 6.700 Å
Sm ×6 at 0.6639 0.0000 0.7500
H ×12 at 0.3232 0.9755 0.9071
H ×2 at 0.0000 0.0000 0.7500
H ×4 at 0.6667 0.3333 0.8133
Volume 40.5 Å³ per formula unit, formation energy -0.619 eV/atom

### AgFe3Sn2S8
Space group Imm2 (No. 44), 28 atoms in the conventional cell
Cell: a = 7.029 Å, b = 7.337 Å, c = 10.209 Å
Fe ×2 at 0.0000 0.5000 0.9902
Fe ×4 at 0.7524 0.5000 0.3752
Ag ×2 at 0.5000 0.5000 0.7742
Sn ×4 at 0.0000 0.2558 0.6233
S ×4 at 0.2494 0.5000 0.1448
S ×4 at 0.5000 0.2807 0.3706
S ×4 at 0.2510 0.5000 0.5992
S ×4 at 0.0000 0.7048 0.3795
Volume 263.3 Å³ per formula unit, formation energy -0.438 eV/atom

Crystal structures of Ti2NiAl (±3 kJ/mol)

A) F-43m, 59.1 Å³ per formula unit, relative energy 28.3 kJ/mol; a = 6.182 Å
   Ti (0.500, 0.500, 0.000): 4 Al at 2.68 Å, 4 Ti at 2.68 Å, 6 Ni at 3.09 Å
   Ti (0.250, 0.750, 0.750): 4 Ti at 2.68 Å, 4 Ni at 2.68 Å, 6 Al at 3.09 Å
   Al (0.750, 0.250, 0.250): 4 Ni at 2.68 Å, 10 Ti at 2.68–3.09 Å
   Ni (0.500, 0.500, 0.500): 10 Ti at 2.68–3.09 Å, 4 Al at 2.68 Å

B) Fm-3m, 59.9 Å³ per formula unit, relative energy 0.0 kJ/mol; a = 6.212 Å
   Ti (0.250, 0.750, 0.750): 4 Ni at 2.69 Å, 4 Al at 2.69 Å, 6 Ti at 3.11 Å
   Al (0.000, 0.000, 0.500): 8 Ti at 2.69 Å
   Ni (0.500, 0.000, 0.500): 8 Ti at 2.69 Å